## Relaxed crystal structures (computed, ±0.7 kcal/mol per atom)

Fe2S
Space group Cm (No. 8), 42 atoms in the conventional cell
Cell: a = 10.394 Å, b = 3.144 Å, c = 17.848 Å, β = 101.79 °
Fe ×2; neighbours 2 S at 2.29 Å, 4 Fe at 2.49–2.61 Å
Fe ×2; neighbours 4 S at 2.25–2.37 Å, 3 Fe at 2.49–2.57 Å
Fe ×2; neighbours 3 S at 2.39 Å, 2 Fe at 2.52 Å
Fe ×2; neighbours 3 S at 2.28–2.52 Å, 4 Fe at 2.54–2.58 Å
Fe ×2; neighbours 3 S at 2.35–2.41 Å, 2 Fe at 2.52 Å
Fe ×2; neighbours 3 S at 2.30–2.50 Å, 3 Fe at 2.54–2.61 Å
Fe ×2; neighbours 3 S at 2.35–2.55 Å, 3 Fe at 2.51–2.66 Å
Fe ×2; neighbours 3 S at 2.41–2.45 Å, 2 Fe at 2.51 Å
Fe ×2; neighbours 3 S at 2.39–2.51 Å, 2 Fe at 2.42 Å
Fe ×2; neighbours 2 S at 2.32 Å, 3 Fe at 2.42–2.66 Å
Fe ×2; neighbours 3 S at 2.33–2.46 Å, 3 Fe at 2.48–2.53 Å
Fe ×2; neighbours 3 S at 2.37–2.40 Å, 2 Fe at 2.48 Å
Fe ×2; neighbours 4 S at 2.30–2.34 Å, 2 Fe at 2.57 Å
Fe ×2; neighbours 3 S at 2.21–2.48 Å, 1 Fe at 2.53 Å
S ×2; neighbours 6 Fe at 2.29–2.48 Å
S ×2; neighbours 6 Fe at 2.25–2.52 Å
S ×2; neighbours 6 Fe at 2.28–2.41 Å
S ×2; neighbours 6 Fe at 2.35–2.41 Å
S ×2; neighbours 7 Fe at 2.32–2.55 Å
S ×2; neighbours 6 Fe at 2.22–2.51 Å
S ×2; neighbours 5 Fe at 2.21–2.46 Å
Volume 40.8 Å³ per formula unit, formation energy -6 kcal/mol

FeS
Space group P4/nmm (No. 129), 4 atoms in the conventional cell
Cell: a = 3.625 Å, c = 5.014 Å
Fe ×2; neighbours 4 S at 2.20 Å, 4 Fe at 2.56 Å
S ×2; neighbours 4 Fe at 2.20 Å
Volume 32.9 Å³ per formula unit, formation energy -21 kcal/mol
Same arrangement of atoms: CoS, CoSe

Fe11S12
Space group Fdd2 (No. 43), 184 atoms in the conventional cell
Cell: a = 12.171 Å, b = 33.972 Å, c = 7.020 Å
Fe ×16; neighbours 6 S at 2.42–2.52 Å
Fe ×16; neighbours 6 S at 2.45–2.50 Å
Fe ×16; neighbours 6 S at 2.42–2.52 Å
Fe ×8; neighbours 6 S at 2.45–2.50 Å
Fe ×16; neighbours 6 S at 2.44–2.52 Å
Fe ×16; neighbours 6 S at 2.38–2.58 Å
S ×16; neighbours 5 Fe at 2.40–2.46 Å
S ×16; neighbours 6 Fe at 2.49–2.58 Å
S ×16; neighbours 5 Fe at 2.40–2.45 Å
S ×16; neighbours 6 Fe at 2.49–2.52 Å
S ×16; neighbours 6 Fe at 2.45–2.54 Å
S ×16; neighbours 5 Fe at 2.38–2.47 Å
Volume 362.8 Å³ per formula unit, formation energy -248 kcal/mol


## Relaxed crystal structures (±3 kJ/mol per atom)

### Fe3S4
Space group Fd-3m (No. 227), 56 atoms in the conventional cell, origin choice 2
Cell: a = 9.896 Å
Fe ×16 at 0.5000 0.2500 0.2500
Fe ×8 at 0.6250 0.1250 0.6250
S ×32 at 0.4941 0.2559 0.4941
Volume 121.1 Å³ per formula unit, formation energy -319 kJ/mol

---

### Fe2S3
Space group R-3c (No. 167), 30 atoms in the conventional cell
Cell: a = 5.828 Å, c = 14.187 Å
Fe ×12 at 0.3333 0.6667 0.8258
S ×18 at 0.6824 0.6824 0.2500
Volume 69.6 Å³ per formula unit, formation energy -214 kJ/mol

---

### Fe3S4
Space group P1 (No. 1), 7 atoms in the conventional cell
Cell: a = 3.474 Å, b = 3.584 Å, c = 11.823 Å, α = 96.69 °, β = 90.19 °, γ = 118.97 °
Fe ×1 at 0.1559 0.1193 0.3825
Fe ×1 at 0.7419 0.2966 0.0820
Fe ×1 at 0.9795 0.7603 0.6560
S ×1 at 0.0487 0.9119 0.0027
S ×1 at 0.7969 0.4038 0.2740
S ×1 at 0.5060 0.8165 0.5042
S ×1 at 0.3211 0.4415 0.7486
Volume 127.6 Å³ per formula unit, formation energy -270 kJ/mol